Mixtures of solids and their lowest-energy products at 0 K (calculated, machine-learned potential)

3 ZrF4 + InF3 -> InZr3F15   -0.18 ± 0.14 eV
3 TiCl4 + 4 Ac -> 3 Ti + 4 AcCl3   -20.23 ± 0.4 eV

ZrO2 + Sc2O3: no products of lower energy found

NiTe + HgTe: no products of lower energy found

CeN + Hf = Ce + HfN
Formation energies (kJ/mol): CeN -308; Hf 0; Ce 0; HfN -357.
ΔE = 1×(0) + 1×(-357) − 1×(-308) − 1×(0) = -49 ± 20 kJ/mol

Ac2S3 + Cs: no products of lower energy found

NaCl + ZrCl4: no products of lower energy found

Na2S + Rh2S3: no products of lower energy found

CdCl2 + RbCl = RbCdCl3
Formation energies (kJ/mol): CdCl2 -394; RbCl -436; RbCdCl3 -857.
ΔE = 1×(-857) − 1×(-394) − 1×(-436) = -27 ± 4 kJ/mol

ScN + Li: no products of lower energy found

RhI3 + HfI4: no products of lower energy found

6 HCl + 2 Pm = 3 H2 + 2 PmCl3
Formation energies (kJ/mol): HCl -119.6; Pm 0.0; H2 0.0; PmCl3 -970.2.
ΔE = 3×(0.0) + 2×(-970.2) − 6×(-119.6) − 2×(0.0) ≈ -1223 ± 70 kJ/mol

Tb2Te3 + Tl: no products of lower energy found
AuF3 + UF6: no products of lower energy found
P2Se5 + HfSe2 = 2 Se + HfSe3 + 2 PSe   -27 ± 40 kJ/mol
3 TcI4 + 4 Pt = 3 PtI4 + Tc3Pt   -121 ± 40 kJ/mol
2 TlI + 7 Pd = PdI2 + 2 Pd3Tl   -84 ± 20 kJ/mol
LuCl3 + Tl: no products of lower energy found
HgTe + As2Te3: no products of lower energy found
TbCl3 + MoCl6: no products of lower energy found
EuN + CeN: no products of lower energy found
WTe2 + 2 Sr = W + 2 SrTe   -735 ± 18 kJ/mol

NdCl3 + BiCl3: no products of lower energy found
PrBr3 + Tc: no products of lower energy found
Na2S + Ga: no products of lower energy found
BBr3 + PrBr3: no products of lower energy found
SmN + Mg: no products of lower energy found
TbF3 + ZnF2: no products of lower energy found
KF + UF6: no products of lower energy found
DyF3 + CdF2: no products of lower energy found